# Crystal structures (calculated, ±0.05 eV per atom)

CaCu3VSe4
Space group P-43m (No. 215), 9 atoms in the conventional cell
Cell: a = 5.926 Å
Ca ×1 at 0.0000 0.0000 0.0000; neighbours 4 Se at 2.75 Å
V ×1 at 0.5000 0.5000 0.5000; neighbours 4 Se at 2.38 Å
Cu ×3 at 0.5000 0.0000 0.5000; neighbours 4 Se at 2.51 Å
Se ×4 at 0.7320 0.7320 0.7320; neighbours 1 V at 2.38 Å, 3 Cu at 2.51 Å, 1 Ca at 2.75 Å
Volume 208.2 Å³ per formula unit, formation energy -6.39 eV per formula unit
Same arrangement of atoms: MgCu3AlSe4, SrCu3YSe4, CaCu3GaSe4, NaCu3TiSe4

---

CaCu3YSe4
Space group P-43m (No. 215), 9 atoms in the conventional cell
Cell: a = 6.139 Å
Ca ×1 at 0.0000 0.0000 0.0000; neighbours 4 Se at 2.73 Å
Y ×1 at 0.5000 0.5000 0.5000; neighbours 4 Se at 2.59 Å
Cu ×3 at 0.5000 0.0000 0.5000; neighbours 4 Se at 2.64 Å
Se ×4 at 0.7432 0.7432 0.7432; neighbours 1 Y at 2.59 Å, 3 Cu at 2.64 Å, 1 Ca at 2.73 Å
Volume 231.4 Å³ per formula unit, formation energy -8.91 eV per formula unit
Same arrangement of atoms: Cu3PbCrSe4, MgCoCu3Se4, TlMgCu3Se4, CaCu3ScSe4

---

CaCu2Sn2
Space group C2/m (No. 12), 10 atoms in the conventional cell
Cell: a = 10.878 Å, b = 4.183 Å, c = 4.804 Å, β = 107.70 °
Ca ×2 at 0.0000 0.0000 0.0000; neighbours 6 Cu at 3.13–3.22 Å, 10 Sn at 3.41–3.81 Å, 2 Ca at 4.18 Å
Cu ×4 at 0.2638 0.0000 0.8659; neighbours 2 Cu at 2.52 Å, 4 Sn at 2.59–2.65 Å, 3 Ca at 3.13–3.22 Å
Sn ×4 at 0.1422 0.5000 0.5687; neighbours 4 Cu at 2.59–2.65 Å, 3 Sn at 2.96–3.35 Å, 5 Ca at 3.41–3.81 Å
Volume 104.1 Å³ per formula unit, formation energy -1.83 eV per formula unit

---

Ca3Dy
Space group P6_3/mmc (No. 194), 8 atoms in the conventional cell
Cell: a = 7.636 Å, c = 6.239 Å
Ca ×6 at 0.3405 0.1702 0.7500; neighbours 8 Ca at 3.74–3.90 Å, 4 Dy at 3.79–3.82 Å
Dy ×2 at 0.6667 0.3333 0.2500; neighbours 12 Ca at 3.79–3.82 Å
Volume 157.5 Å³ per formula unit, formation energy 0.65 eV per formula unit
Same arrangement of atoms: Pm3Sm, Nd3Dy, ScHf3, Pm3Y

---

CaNiEuDyO6
Space group F-43m (No. 216), 40 atoms in the conventional cell
Cell: a = 7.872 Å
Ca ×4 at 0.0000 0.0000 0.0000; neighbours 12 O at 2.79 Å
Eu ×4 at 0.0000 0.5000 0.0000; neighbours 12 O at 2.79 Å
Dy ×4 at 0.2500 0.2500 0.7500; neighbours 6 O at 2.11 Å
Ni ×4 at 0.7500 0.2500 0.7500; neighbours 6 O at 1.82 Å
O ×24 at 0.0185 0.2500 0.2500; neighbours 1 Ni at 1.82 Å, 1 Dy at 2.11 Å, 2 Eu at 2.79 Å, 2 Ca at 2.79 Å
Volume 122.0 Å³ per formula unit, formation energy -25.43 eV per formula unit
Same arrangement of atoms: KNdFeSnO6, NaNdZrTiO6, SrEuHfSnO6, BaSrLaBiO6

---

CaEuDyVO6
Space group F-43m (No. 216), 40 atoms in the conventional cell
Cell: a = 8.055 Å
Ca ×4 at 0.5000 0.5000 0.5000; neighbours 12 O at 2.85 Å
Eu ×4 at 0.5000 0.5000 0.0000; neighbours 12 O at 2.85 Å
Dy ×4 at 0.2500 0.2500 0.2500; neighbours 6 O at 2.16 Å
V ×4 at 0.7500 0.2500 0.2500; neighbours 6 O at 1.86 Å
O ×24 at 0.0187 0.7500 0.2500; neighbours 1 V at 1.86 Å, 1 Dy at 2.16 Å, 2 Eu at 2.85 Å, 2 Ca at 2.85 Å
Volume 130.7 Å³ per formula unit, formation energy -30.66 eV per formula unit
Same arrangement of atoms: NaSmMnWO6, NaLaHfSnO6, BaSrHfSnO6, NaCeMnWO6

---

NaCaDyFeO6
Space group F-43m (No. 216), 40 atoms in the conventional cell
Cell: a = 7.843 Å
Na ×4 at 0.7500 0.7500 0.2500; neighbours 12 O at 2.78 Å
Ca ×4 at 0.7500 0.2500 0.2500; neighbours 12 O at 2.78 Å
Dy ×4 at 0.5000 0.0000 0.5000; neighbours 6 O at 2.09 Å
Fe ×4 at 0.0000 0.0000 0.5000; neighbours 6 O at 1.83 Å
O ×24 at 0.7669 0.0000 0.5000; neighbours 1 Fe at 1.83 Å, 1 Dy at 2.09 Å, 2 Na at 2.78 Å, 2 Ca at 2.78 Å
Volume 120.6 Å³ per formula unit, formation energy -21.46 eV per formula unit
Same arrangement of atoms: BaSrPrBiO6, KBaCeMnO6, CaEuZrTiO6, NaBaBiNbO6

---

SrCaDyFeO6
Space group F-43m (No. 216), 40 atoms in the conventional cell
Cell: a = 7.974 Å
Sr ×4 at 0.2500 0.7500 0.2500; neighbours 12 O at 2.82 Å
Ca ×4 at 0.7500 0.7500 0.2500; neighbours 12 O at 2.82 Å
Dy ×4 at 0.0000 0.0000 0.5000; neighbours 6 O at 2.15 Å
Fe ×4 at 0.0000 0.5000 0.5000; neighbours 6 O at 1.84 Å
O ×24 at 0.7696 0.0000 0.0000; neighbours 1 Fe at 1.84 Å, 1 Dy at 2.15 Å, 2 Sr at 2.82 Å, 2 Ca at 2.82 Å
Volume 126.8 Å³ per formula unit, formation energy -26.44 eV per formula unit
Same arrangement of atoms: NaBaTbWO6, BaCeEuHfO6, NaEuHfNbO6, NdEuCrHfO6

---

# Crystal structures (±5 kJ/mol per atom)

### CaNi2Zn3
Space group P6/mmm (No. 191), 18 atoms in the conventional cell
Cell: a = 8.997 Å, c = 4.056 Å
Ca ×1 at 0.0000 0.0000 0.5000; neighbours 6 Ni at 2.85 Å, 12 Zn at 3.32 Å, 2 Ca at 4.06 Å
Ca ×2 at 0.3333 0.6667 0.0000; neighbours 6 Ni at 3.10 Å, 12 Zn at 3.20–3.30 Å, 2 Ca at 4.06 Å
Zn ×3 at 0.5000 0.0000 0.5000; neighbours 4 Ni at 2.48 Å, 4 Zn at 2.76 Å, 4 Ca at 3.30 Å
Zn ×6 at 0.2919 0.0000 0.0000; neighbours 4 Ni at 2.48 Å, 4 Zn at 2.63–2.76 Å, 4 Ca at 3.20–3.32 Å
Ni ×6 at 0.1826 0.3652 0.5000; neighbours 6 Zn at 2.48 Å, 3 Ca at 2.85–3.10 Å, 2 Ni at 2.85 Å
Volume 94.8 Å³ per formula unit, formation energy -172 kJ/mol

### CaO
Space group Fm-3m (No. 225), 8 atoms in the conventional cell
Cell: a = 4.790 Å
Ca ×4 at 0.0000 0.0000 0.5000; neighbours 6 O at 2.39 Å
O ×4 at 0.5000 0.5000 0.0000; neighbours 6 Ca at 2.39 Å
Volume 27.5 Å³ per formula unit, formation energy -635 kJ/mol